Mn5Si2 polymorphs (computed, ±7 meV/atom)

A) P4_12_12, 85.2 Å³ per formula unit, energy above the lowest 111 meV/atom
   Mn: 5 Si at 2.42–2.67 Å, 10 Mn at 2.58–3.27 Å
   Mn: 5 Si at 2.53–2.83 Å, 11 Mn at 2.62–3.27 Å
   Mn: 2 Si at 2.37 Å, 12 Mn at 2.45–3.16 Å
   Mn: 2 Si at 2.46 Å, 12 Mn at 2.51–2.92 Å
   Mn: 10 Mn at 2.26–2.70 Å, 2 Si at 2.29–2.36 Å
   Mn: 2 Si at 2.30–2.36 Å, 10 Mn at 2.33–2.82 Å
   Si: 8 Mn at 2.30–2.83 Å, 1 Si at 2.63 Å
   Si: 8 Mn at 2.29–2.67 Å, 1 Si at 2.63 Å
B) P4_32_12, 84.1 Å³ per formula unit, energy above the lowest 0 meV/atom
   Mn: 5 Si at 2.36–2.73 Å, 11 Mn at 2.56–3.30 Å
   Mn: 5 Si at 2.55–2.89 Å, 11 Mn at 2.60–3.28 Å
   Mn: 4 Si at 2.40–2.46 Å, 10 Mn at 2.53–3.09 Å
   Mn: 4 Si at 2.52–2.60 Å, 10 Mn at 2.54–2.82 Å
   Mn: 9 Mn at 2.29–2.73 Å, 3 Si at 2.30–2.43 Å
   Mn: 4 Si at 2.36–2.65 Å, 9 Mn at 2.44–3.14 Å
   Si: 11 Mn at 2.36–2.89 Å, 1 Si at 2.66 Å
   Si: 10 Mn at 2.30–2.73 Å
C) P4_12_12, 84.1 Å³ per formula unit, energy above the lowest 0 meV/atom
   Mn: 4 Si at 2.40–2.46 Å, 10 Mn at 2.53–3.09 Å
   Mn: 4 Si at 2.52–2.60 Å, 10 Mn at 2.54–2.82 Å
   Mn: 5 Si at 2.55–2.89 Å, 11 Mn at 2.60–3.28 Å
   Mn: 9 Mn at 2.29–2.73 Å, 3 Si at 2.30–2.43 Å
   Mn: 5 Si at 2.36–2.73 Å, 11 Mn at 2.56–3.30 Å
   Mn: 4 Si at 2.36–2.65 Å, 9 Mn at 2.44–3.14 Å
   Si: 10 Mn at 2.30–2.73 Å
   Si: 11 Mn at 2.36–2.89 Å, 1 Si at 2.66 Å


Mn5Si4O14 polymorphs

a) P-1, 286.6 Å³ per formula unit, relative energy 2 meV/atom
   Mn: 4 to 6 O at 1.86–2.31 Å
   Si: 4 O at 1.59–1.65 Å
   O: 1 to 2 Si at 1.59–1.65 Å, 0 to 3 Mn at 1.86–2.31 Å

b) P1, 288.0 Å³ per formula unit, relative energy 0 meV/atom
   Mn: 4 to 6 O at 1.85–2.41 Å
   Si: 4 O at 1.59–1.66 Å
   O: 1 to 2 Si at 1.59–1.66 Å, 0 to 3 Mn at 1.85–2.41 Å